## Crystal structures (calculated, ±3 kJ/mol per atom)

### LiNdP4O12
Space group C2/c (No. 15), 72 atoms in the conventional cell
Cell: a = 16.361 Å, b = 7.020 Å, c = 9.719 Å, β = 126.24 °
Li ×4 at 0.5000 0.7981 0.7500; neighbours 4 O at 1.94–1.96 Å
Nd ×4 at 0.5000 0.3001 0.7500; neighbours 8 O at 2.36–2.56 Å
P ×8 at 0.1489 0.1583 0.0964; neighbours 4 O at 1.48–1.60 Å
P ×8 at 0.1384 0.5579 0.1639; neighbours 4 O at 1.48–1.59 Å
O ×8 at 0.1603 0.3829 0.0871; neighbours 2 P at 1.58 Å
O ×8 at 0.2436 0.5862 0.3459; neighbours 2 P at 1.58 Å
O ×8 at 0.5646 0.9945 0.7009; neighbours 1 P at 1.50 Å, 1 Li at 1.96 Å, 1 Nd at 2.56 Å
O ×8 at 0.6149 0.7775 0.5505; neighbours 1 P at 1.48 Å, 1 Nd at 2.42 Å
O ×8 at 0.6308 0.3845 0.7255; neighbours 1 P at 1.48 Å, 1 Nd at 2.36 Å
O ×8 at 0.5735 0.4025 0.4164; neighbours 1 P at 1.49 Å, 1 Li at 1.94 Å, 1 Nd at 2.47 Å
Volume 225.1 Å³ per formula unit, formation energy −4841 kJ/mol

---

### NaGdP4O12
Space group P2_1/c (No. 14), 72 atoms in the conventional cell
Cell: a = 7.148 Å, b = 12.975 Å, c = 12.025 Å, β = 125.89 °
Na ×4 at 0.5640 0.7209 0.0634; neighbours 8 O at 2.34–3.02 Å
Gd ×4 at 0.0373 0.2169 0.5234; neighbours 8 O at 2.33–2.46 Å
P ×4 at 0.4951 0.8980 0.7443; neighbours 4 O at 1.49–1.58 Å
P ×4 at 0.6150 0.1145 0.7365; neighbours 4 O at 1.48–1.59 Å
P ×4 at 0.1585 0.8710 0.8058; neighbours 4 O at 1.48–1.59 Å
P ×4 at 0.0721 0.4099 0.3022; neighbours 4 O at 1.48–1.60 Å
O ×4 at 0.8257 0.2130 0.1051; neighbours 1 P at 1.49 Å, 1 Gd at 2.41 Å, 1 Na at 2.45 Å
O ×4 at 0.5961 0.6458 0.8984; neighbours 1 P at 1.48 Å, 1 Na at 2.34 Å, 1 Gd at 2.39 Å
O ×4 at 0.7030 0.6670 0.2951; neighbours 1 P at 1.49 Å, 1 Gd at 2.39 Å, 1 Na at 2.45 Å
O ×4 at 0.8438 0.6629 0.5823; neighbours 1 P at 1.48 Å, 1 Na at 2.41 Å, 1 Gd at 2.46 Å
O ×4 at 0.4063 0.8734 0.8350; neighbours 2 P at 1.58 Å, 1 Na at 3.02 Å
O ×4 at 0.7187 0.3099 0.3499; neighbours 1 P at 1.48 Å, 1 Gd at 2.33 Å, 1 Na at 3.00 Å
O ×4 at 0.4228 0.9871 0.2071; neighbours 2 P at 1.58 Å
O ×4 at 0.7981 0.0795 0.7091; neighbours 2 P at 1.59 Å
O ×4 at 0.3077 0.6079 0.0945; neighbours 1 P at 1.49 Å, 1 Gd at 2.45 Å, 1 Na at 2.54 Å
O ×4 at 0.1413 0.3906 0.2092; neighbours 1 P at 1.49 Å, 1 Gd at 2.36 Å
O ×4 at 0.1520 0.5222 0.3686; neighbours 2 P at 1.59 Å
O ×4 at 0.0241 0.1322 0.3441; neighbours 1 P at 1.48 Å, 1 Gd at 2.37 Å, 1 Na at 2.72 Å
Volume 225.9 Å³ per formula unit, formation energy −4809 kJ/mol

---

### KBaNbS4
Space group Pnma (No. 62), 28 atoms in the conventional cell
Cell: a = 9.166 Å, b = 6.904 Å, c = 12.449 Å
K ×4 at 0.6368 0.2500 0.5838; neighbours 8 S at 3.20–3.79 Å
Ba ×4 at 0.0251 0.7500 0.6732; neighbours 9 S at 3.17–3.63 Å
Nb ×4 at 0.7332 0.2500 0.9237; neighbours 4 S at 2.25–2.28 Å
S ×4 at 0.9853 0.2500 0.5881; neighbours 1 Nb at 2.28 Å, 1 K at 3.20 Å, 3 Ba at 3.25–3.63 Å
S ×8 at 0.6728 0.0116 0.3417; neighbours 1 Nb at 2.25 Å, 2 Ba at 3.23 Å, 2 K at 3.45–3.49 Å
S ×4 at 0.1944 0.7500 0.9018; neighbours 1 Nb at 2.27 Å, 2 Ba at 3.17–3.24 Å, 3 K at 3.50–3.79 Å
Volume 197.0 Å³ per formula unit, formation energy −1089 kJ/mol

---

### Cs7LiAu5O2
Space group Cm (No. 8), 30 atoms in the conventional cell
Cell: a = 17.853 Å, b = 9.942 Å, c = 5.889 Å, β = 105.81 °
Cs ×4 at 0.1692 0.2165 0.1919; neighbours 1 O at 2.83 Å, 7 Au at 3.53–4.33 Å, 1 Li at 3.73 Å, 5 Cs at 3.81–4.31 Å
Cs ×4 at 0.4995 0.7115 0.5273; neighbours 2 O at 2.93–2.96 Å, 6 Au at 3.61–4.28 Å, 7 Cs at 4.02–4.25 Å, 1 Li at 4.35 Å
Cs ×4 at 0.3365 0.3104 0.9055; neighbours 1 O at 2.90 Å, 6 Au at 3.42–3.87 Å, 1 Li at 3.60 Å, 4 Cs at 3.77–4.12 Å
Cs ×2 at 0.0198 0.5000 0.0427; neighbours 2 O at 2.96 Å, 3 Au at 3.57–3.91 Å, 6 Cs at 3.81–4.13 Å, 1 Li at 3.83 Å
Li ×2 at 0.3216 0.0000 0.5811; neighbours 2 Au at 2.51–2.58 Å, 7 Cs at 3.60–4.35 Å
Au ×2 at 0.3328 0.0000 0.1536; neighbours 1 Li at 2.58 Å, 1 Au at 2.91 Å, 7 Cs at 3.42–4.28 Å
Au ×2 at 0.2025 0.0000 0.7311; neighbours 1 Li at 2.51 Å, 1 Au at 2.91 Å, 8 Cs at 3.64–4.08 Å
Au ×2 at 0.0063 0.0000 0.0301; neighbours 2 O at 2.02 Å, 8 Cs at 3.47–3.63 Å
Au ×2 at 0.1564 0.5000 0.6251; neighbours 1 Au at 3.20 Å, 10 Cs at 3.63–4.33 Å
Au ×2 at 0.2965 0.5000 0.3827; neighbours 1 Au at 3.20 Å, 8 Cs at 3.51–4.07 Å
O ×4 at 0.0049 0.2031 0.0292; neighbours 1 Au at 2.02 Å, 5 Cs at 2.83–2.96 Å
Volume 502.9 Å³ per formula unit, formation energy −772 kJ/mol

---

### AuBrF6
Space group P2_1 (No. 4), 16 atoms in the conventional cell
Cell: a = 5.237 Å, b = 5.798 Å, c = 8.484 Å, β = 101.22 °
Au ×2 at 0.2463 0.7542 0.4098; neighbours 4 F at 1.89–1.96 Å
Br ×2 at 0.0366 0.7437 0.8306; neighbours 2 F at 1.73 Å
F ×2 at 0.6984 0.3987 0.0695; neighbours 1 Br at 1.73 Å
F ×2 at 0.7972 0.9871 0.1212; neighbours 1 Br at 1.73 Å
F ×2 at 0.6603 0.4313 0.4001; neighbours 1 Au at 1.89 Å
F ×2 at 0.7921 0.9880 0.4669; neighbours 1 Au at 1.90 Å
F ×2 at 0.8508 0.0801 0.7905; neighbours 1 Au at 1.96 Å
F ×2 at 0.7183 0.5270 0.7193; neighbours 1 Au at 1.95 Å
Volume 126.3 Å³ per formula unit, formation energy −700 kJ/mol

---

### KBa4Ti5O14F
Space group P1 (No. 1), 25 atoms in the conventional cell
Cell: a = 3.992 Å, b = 3.998 Å, c = 19.892 Å, α = 90.01 °, β = 90.00 °, γ = 90.11 °
K ×1 at 0.0046 0.9949 0.5000; neighbours 4 F at 2.71–2.94 Å, 8 O at 2.80–2.88 Å
Ba ×1 at 0.0081 0.9914 0.6988; neighbours 12 O at 2.74–2.91 Å
Ba ×1 at 0.0013 0.9916 0.9000; neighbours 12 O at 2.78–2.87 Å
Ba ×1 at 0.0012 0.9995 0.1000; neighbours 12 O at 2.79–2.84 Å
Ba ×1 at 0.0084 0.9978 0.3011; neighbours 12 O at 2.74–2.88 Å
Ti ×1 at 0.5225 0.4758 0.8008; neighbours 6 O at 1.85–2.16 Å
Ti ×1 at 0.5229 0.5206 0.1991; neighbours 6 O at 1.85–2.14 Å
Ti ×1 at 0.4813 0.4773 0.9999; neighbours 6 O at 1.85–2.15 Å
Ti ×1 at 0.5264 0.4730 0.6038; neighbours 5 O at 1.81–2.20 Å, 1 F at 2.08 Å
Ti ×1 at 0.5262 0.4732 0.3962; neighbours 5 O at 1.81–2.19 Å, 1 F at 2.08 Å
O ×1 at 0.4952 0.0148 0.8005; neighbours 2 Ti at 1.85–2.16 Å, 4 Ba at 2.80–2.88 Å
O ×1 at 0.5063 0.0141 0.9999; neighbours 2 Ti at 1.85–2.15 Å, 4 Ba at 2.80–2.83 Å
O ×1 at 0.4950 0.9854 0.1995; neighbours 2 Ti at 1.86–2.14 Å, 4 Ba at 2.79–2.88 Å
O ×1 at 0.4918 0.0206 0.3991; neighbours 2 Ti at 1.82–2.19 Å, 2 Ba at 2.74–2.84 Å, 2 K at 2.80–2.87 Å
O ×1 at 0.4919 0.0212 0.6011; neighbours 2 Ti at 1.81–2.20 Å, 2 Ba at 2.74–2.84 Å, 2 K at 2.80–2.87 Å
O ×1 at 0.9868 0.5051 0.8004; neighbours 2 Ti at 1.86–2.14 Å, 4 Ba at 2.78–2.88 Å
O ×1 at 0.4934 0.5069 0.7007; neighbours 2 Ti at 1.94–2.00 Å, 4 Ba at 2.74–2.91 Å
O ×1 at 0.0132 0.5053 0.0000; neighbours 2 Ti at 1.87–2.13 Å, 4 Ba at 2.78–2.86 Å
O ×1 at 0.9862 0.4930 0.1996; neighbours 2 Ti at 1.85–2.14 Å, 4 Ba at 2.80–2.86 Å
O ×1 at 0.5002 0.4998 0.0998; neighbours 2 Ti at 1.98 Å, 4 Ba at 2.82 Å
O ×1 at 0.5003 0.5061 0.9002; neighbours 2 Ti at 1.98 Å, 4 Ba at 2.78–2.87 Å
O ×1 at 0.9793 0.5088 0.3990; neighbours 2 Ti at 1.81–2.19 Å, 2 Ba at 2.76–2.82 Å, 2 K at 2.80–2.88 Å
O ×1 at 0.9795 0.5084 0.6010; neighbours 2 Ti at 1.81–2.19 Å, 2 Ba at 2.74–2.84 Å, 2 K at 2.80–2.88 Å
O ×1 at 0.4933 0.5002 0.2994; neighbours 2 Ti at 1.93–2.00 Å, 4 Ba at 2.78–2.88 Å
F ×1 at 0.4846 0.5152 0.5001; neighbours 2 Ti at 2.08 Å, 4 K at 2.71–2.94 Å
Volume 317.5 Å³ per formula unit, formation energy −8139 kJ/mol

---

## Crystal structure (±0.05 eV/atom)

### GdGa
Space group Cmcm (No. 63), 8 atoms in the conventional cell
Cell: a = 4.290 Å, b = 10.994 Å, c = 4.108 Å
Gd ×4 at 0.5000 0.3584 0.2500; neighbours 7 Ga at 3.06–3.19 Å, 10 Gd at 3.73–4.29 Å
Ga ×4 at 0.5000 0.0733 0.2500; neighbours 2 Ga at 2.61 Å, 7 Gd at 3.06–3.19 Å
Volume 48.4 Å³ per formula unit, formation energy -0.710 eV/atom